# Crystal structures (computed, ±0.05 eV per atom)

Nd2Co2Ga
Space group Immm (No. 71), 10 atoms in the conventional cell
Cell: a = 4.129 Å, b = 5.480 Å, c = 8.544 Å
Nd ×4 at 0.0000 0.5000 0.2956; neighbours 6 Co at 2.94–2.97 Å, 4 Ga at 3.25 Å, 7 Nd at 3.49–4.13 Å
Ga ×2 at 0.0000 0.0000 0.5000; neighbours 4 Co at 2.55 Å, 8 Nd at 3.25 Å
Co ×4 at 0.5000 0.7261 0.5000; neighbours 2 Co at 2.48–3.00 Å, 2 Ga at 2.55 Å, 6 Nd at 2.94–2.97 Å
Volume 96.7 Å³ per formula unit, formation energy -1.74 eV per formula unit

Nd8CoGa3
Space group P6_3mc (No. 186), 24 atoms in the conventional cell
Cell: a = 10.297 Å, c = 6.849 Å
Nd ×6 at 0.6585 0.8292 0.9955; neighbours 1 Co at 2.93 Å, 4 Ga at 3.01–3.69 Å, 13 Nd at 3.34–5.02 Å
Nd ×2 at 0.3333 0.6667 0.6654; neighbours 2 Co at 2.70–4.15 Å, 3 Ga at 3.14 Å, 12 Nd at 3.49–4.88 Å
Nd ×6 at 0.0691 0.5346 0.2890; neighbours 2 Co at 2.83–4.04 Å, 4 Ga at 3.21–3.76 Å, 11 Nd at 3.34–4.88 Å
Nd ×2 at 0.0000 0.0000 0.2817; neighbours 8 Nd at 3.38–3.62 Å, 6 Ga at 3.39–3.41 Å
Ga ×6 at 0.6704 0.8352 0.5343; neighbours 11 Nd at 3.01–3.76 Å
Co ×2 at 0.3333 0.6667 0.0594; neighbours 11 Nd at 2.70–4.15 Å
Volume 314.4 Å³ per formula unit, formation energy -4.84 eV per formula unit
Same arrangement of atoms: Pr8CoGa3, Ce8CoGa3, Ho8CoGa3

Nd3Co3Ga
Space group Cmcm (No. 63), 28 atoms in the conventional cell
Cell: a = 4.150 Å, b = 10.174 Å, c = 13.179 Å
Nd ×8 at 0.5000 0.2091 0.3964; neighbours 6 Co at 2.87–3.00 Å, 3 Ga at 3.26 Å, 8 Nd at 3.51–4.15 Å
Nd ×4 at 0.5000 0.4973 0.2500; neighbours 7 Co at 2.86–3.11 Å, 2 Ga at 3.29 Å, 8 Nd at 3.51–4.15 Å
Ga ×4 at 0.0000 0.0000 0.5000; neighbours 4 Co at 2.52 Å, 8 Nd at 3.26–3.29 Å
Co ×8 at 0.0000 0.4213 0.4101; neighbours 2 Co at 2.43–2.86 Å, 2 Ga at 2.52 Å, 6 Nd at 2.87–3.06 Å
Co ×4 at 0.0000 0.3033 0.2500; neighbours 2 Co at 2.43 Å, 7 Nd at 2.86–3.11 Å
Volume 139.1 Å³ per formula unit, formation energy -1.94 eV per formula unit